## Relaxed crystal structures (computed, machine-learned potential, ±5 kJ/mol per atom)

### Cs2AgAuBr6
Space group I4/mmm (No. 139), 20 atoms in the conventional cell
Cell: a = 7.596 Å, c = 11.422 Å
Cs ×4 at 0.0000 0.5000 0.2500
Ag ×2 at 0.0000 0.0000 0.5000
Au ×2 at 0.0000 0.0000 0.0000
Br ×8 at 0.7726 0.7726 0.0000
Br ×4 at 0.0000 0.0000 0.2819
Volume 329.5 Å³ per formula unit, formation energy -1000 kJ/mol
Same arrangement of atoms: Rb2HgAuF6, Cs2HgPdCl6

### CH6N2O3
Space group Pnma (No. 62), 48 atoms in the conventional cell
Cell: a = 10.574 Å, b = 6.508 Å, c = 6.046 Å
H ×4 at 0.4454 0.7500 0.0008
H ×4 at 0.4369 0.7500 0.4895
H ×8 at 0.0509 0.8868 0.3229
H ×8 at 0.6606 0.1216 0.6756
C ×4 at 0.9929 0.7500 0.3400
N ×4 at 0.8962 0.7500 0.1631
N ×4 at 0.2110 0.7500 0.7741
O ×8 at 0.7325 0.0839 0.2612
O ×4 at 0.4003 0.2500 0.3418
Volume 104.0 Å³ per formula unit, formation energy -457 kJ/mol

### Li3VP2O8
Space group C2/c (No. 15), 56 atoms in the conventional cell
Cell: a = 9.032 Å, b = 4.620 Å, c = 13.191 Å, β = 98.85 °
Li ×8 at 0.6686 0.9693 0.1571
Li ×4 at 0.0000 0.9550 0.2500
V ×4 at 0.0000 0.0000 0.0000
P ×8 at 0.6577 0.9818 0.3850
O ×8 at 0.5406 0.7333 0.3670
O ×8 at 0.6129 0.1690 0.4709
O ×8 at 0.6609 0.1674 0.2897
O ×8 at 0.6863 0.3461 0.0849
Volume 136.0 Å³ per formula unit, formation energy -3567 kJ/mol

### Ho5Ni19P12
Space group P-62m (No. 189), 36 atoms in the conventional cell
Cell: a = 12.029 Å, c = 3.707 Å
Ho ×3 at 0.0000 0.8120 0.0000
Ho ×2 at 0.6667 0.3333 0.5000
Ni ×3 at 0.0000 0.2847 0.0000
Ni ×6 at 0.3792 0.1820 0.5000
Ni ×6 at 0.8748 0.5153 0.0000
Ni ×3 at 0.0000 0.4461 0.5000
Ni ×1 at 0.0000 0.0000 0.5000
P ×6 at 0.6866 0.5197 0.0000
P ×3 at 0.8220 0.8220 0.5000
P ×3 at 0.0000 0.6331 0.5000
Volume 464.5 Å³ per formula unit, formation energy -3242 kJ/mol
Same arrangement of atoms: Dy5Ru19P12, Yb5Co19P12, La5Ru19P12, Ho5Ru19P12